TlGeCl3 polymorphs (computed, from a machine-learned potential, ±3 kJ/mol)

a) Cm, 144.0 Å³ per formula unit, relative energy 18.1 kJ/mol
   Tl: 8 Cl at 3.28–3.51 Å
   Ge: 3 Cl at 2.28–2.32 Å
   Cl: 1 Ge at 2.32 Å, 3 Tl at 3.28–3.51 Å
   Cl: 1 Ge at 2.28 Å, 2 Tl at 3.50 Å

b) P2_1/m, 139.0 Å³ per formula unit, relative energy 0.0 kJ/mol
   Tl: 9 Cl at 3.24–3.58 Å
   Ge: 3 Cl at 2.31 Å
   Cl: 1 Ge at 2.31 Å, 3 Tl at 3.24–3.36 Å
   Cl: 1 Ge at 2.32 Å, 3 Tl at 3.32–3.58 Å


TlIn3 polymorphs (±0.6 kcal/mol)

a) P4/mmm, 104.1 Å³ per formula unit, relative energy 0.0 kcal/mol; a = 3.314 Å, c = 9.477 Å
   Tl (0.500, 0.500, 0.000): 4 Tl at 3.31 Å, 8 In at 3.37 Å
   In (0.000, 0.000, 0.744): 8 In at 3.29–3.31 Å, 4 Tl at 3.37 Å
   In (0.500, 0.500, 0.500): 12 In at 3.29–3.31 Å

b) I4/mmm, 104.0 Å³ per formula unit, relative energy 0.5 kcal/mol; a = 4.766 Å, c = 9.159 Å
   Tl (0.000, 0.000, 0.000): 12 In at 3.30–3.37 Å
   In (0.000, 0.500, 0.250): 8 In at 3.30–3.37 Å, 4 Tl at 3.30 Å
   In (0.500, 0.500, 0.000): 8 In at 3.30 Å, 4 Tl at 3.37 Å

c) P6_3/mmc, 104.6 Å³ per formula unit, relative energy 1.2 kcal/mol; a = 6.648 Å, c = 5.466 Å
   Tl (0.667, 0.333, 0.250): 12 In at 3.32–3.35 Å
   In (0.331, 0.165, 0.750): 8 In at 3.30–3.35 Å, 4 Tl at 3.32–3.35 Å


TlInS2 polymorphs (±7 meV/atom)

a) R-3m, 93.4 Å³ per formula unit, energy above the lowest 3 meV/atom; a = 3.826 Å, c = 22.111 Å
   Tl: 6 S at 3.16 Å
   In: 6 S at 2.63 Å
   S: 3 In at 2.63 Å, 3 Tl at 3.16 Å

b) P6_3/mmc, 92.9 Å³ per formula unit, energy above the lowest 0 meV/atom; a = 3.820 Å, c = 14.704 Å
   Tl: 6 S at 3.15 Å
   In: 6 S at 2.63 Å
   S: 3 In at 2.63 Å, 3 Tl at 3.15 Å

c) C2/c, 109.4 Å³ per formula unit, energy above the lowest 18 meV/atom; a = 10.861 Å, b = 10.850 Å, c = 15.126 Å, β = 100.9 °
   Tl: 7 S at 3.12–3.49 Å
   In: 4 S at 2.44–2.47 Å
   S: 2 In at 2.44–2.47 Å, 3 to 4 Tl at 3.12–3.49 Å